## Relaxed crystal structures (computed, machine-learned potential, ±5 kJ/mol per atom)

Pr6Fe11Al3
Space group I4cm (No. 108), 80 atoms in the conventional cell
Cell: a = 8.118 Å, c = 23.098 Å
Pr ×8 at 0.6638 0.1638 0.3128
Pr ×8 at 0.8305 0.3305 0.1939
Pr ×4 at 0.5000 0.5000 0.1073
Pr ×4 at 0.0000 0.0000 0.3911
Al ×4 at 0.0000 0.0000 0.2500
Al ×8 at 0.6193 0.1193 0.0961
Fe ×8 at 0.6770 0.1770 0.4395
Fe ×8 at 0.8240 0.3240 0.0564
Fe ×16 at 0.2093 0.0678 0.4989
Fe ×4 at 0.5000 0.0000 0.4995
Fe ×8 at 0.8851 0.3851 0.4048
Volume 380.6 Å³ per formula unit, formation energy -236 kJ/mol

---

Na6Zn8Ta4Si3S15O72
Space group P1 (No. 1), 108 atoms in the conventional cell
Cell: a = 8.502 Å, b = 8.533 Å, c = 22.208 Å, α = 89.67 °, β = 89.12 °, γ = 60.23 °
Na: neighbours 4 to 7 O at 2.28–2.92 Å
Ta: neighbours 6 O at 1.82–2.14 Å
Zn: neighbours 5 to 6 O at 1.85–2.24 Å
Si: neighbours 4 O at 1.55–1.73 Å
S: neighbours 4 O at 1.43–1.57 Å
O: neighbours 0 to 1 S at 1.43–1.57 Å, 0 to 1 Zn at 1.85–2.24 Å, 0 to 1 Ta at 1.82–2.14 Å, 0 to 1 Si at 1.55–1.73 Å, 0 to 2 Na at 2.28–2.92 Å
Volume 1398.4 Å³ per formula unit, formation energy -20769 kJ/mol

---

LiMnF5
Space group P2_1/c (No. 14), 28 atoms in the conventional cell
Cell: a = 7.168 Å, b = 6.581 Å, c = 7.803 Å, β = 117.44 °
Li ×4 at 0.7494 0.0579 0.0001
Mn ×2 at 0.5000 0.5000 0.0000
Mn ×2 at 0.0000 0.5000 0.0000
F ×4 at 0.0768 0.7590 0.0424
F ×4 at 0.1175 0.4517 0.2517
F ×4 at 0.5758 0.2410 0.0423
F ×4 at 0.7518 0.5752 0.0036
F ×4 at 0.3879 0.0469 0.2483
Volume 81.7 Å³ per formula unit, formation energy -1758 kJ/mol

---

Mg5Si6
Space group Cm (No. 8), 44 atoms in the conventional cell
Cell: a = 24.864 Å, b = 4.061 Å, c = 8.369 Å, β = 106.21 °
Mg ×2 at 0.2372 0.5000 0.0707
Mg ×2 at 0.9432 0.5000 0.5728
Mg ×2 at 0.0331 0.0000 0.6694
Mg ×2 at 0.9458 0.0000 0.2970
Mg ×2 at 0.8333 0.5000 0.2891
Mg ×2 at 0.1349 0.0000 0.5801
Mg ×2 at 0.0797 0.0000 0.1095
Mg ×2 at 0.9464 0.0000 0.8882
Mg ×2 at 0.7580 0.5000 0.7958
Mg ×2 at 0.2010 0.0000 0.3085
Si ×2 at 0.2106 0.5000 0.5674
Si ×2 at 0.7743 0.0000 0.4000
Si ×2 at 0.9918 0.5000 0.1344
Si ×2 at 0.0232 0.5000 0.8798
Si ×2 at 0.1152 0.5000 0.8295
Si ×2 at 0.8410 0.0000 0.0483
Si ×2 at 0.8566 0.5000 0.7306
Si ×2 at 0.0384 0.5000 0.4360
Si ×2 at 0.1228 0.5000 0.3386
Si ×2 at 0.8689 0.0000 0.5706
Si ×2 at 0.8915 0.5000 0.0265
Si ×2 at 0.1665 0.0000 0.9534
Volume 202.8 Å³ per formula unit, formation energy 121 kJ/mol

---

NaLaHfNbO6
Space group F-43m (No. 216), 40 atoms in the conventional cell
Cell: a = 8.063 Å
Na ×4 at 0.0000 0.5000 0.0000
La ×4 at 0.5000 0.5000 0.0000
Hf ×4 at 0.2500 0.7500 0.7500
Nb ×4 at 0.7500 0.2500 0.2500
O ×24 at 0.9967 0.2500 0.2500
Volume 131.1 Å³ per formula unit, formation energy -3031 kJ/mol

---

Na4Y2Si2SO12
Space group Cc (No. 9), 84 atoms in the conventional cell
Cell: a = 15.836 Å, b = 9.349 Å, c = 9.320 Å, β = 125.04 °
Na ×4 at 0.1552 0.9128 0.5883
Na ×4 at 0.5525 0.8777 0.2532
Na ×4 at 0.8052 0.9556 0.9071
Na ×4 at 0.7608 0.7445 0.5197
Y ×4 at 0.3947 0.2546 0.3401
Y ×4 at 0.6004 0.7496 0.6492
Si ×4 at 0.0057 0.0567 0.2420
Si ×4 at 0.6516 0.0904 0.5477
S ×4 at 0.8397 0.5924 0.9595
O ×4 at 0.3083 0.1152 0.0786
O ×4 at 0.4393 0.4390 0.2673
O ×4 at 0.5369 0.1356 0.4892
O ×4 at 0.6653 0.8667 0.8936
O ×4 at 0.5770 0.5314 0.6990
O ×4 at 0.4485 0.8658 0.5505
O ×4 at 0.2322 0.3255 0.2317
O ×4 at 0.4226 0.3380 0.5825
O ×4 at 0.3253 0.0592 0.4108
O ×4 at 0.7779 0.6808 0.8003
O ×4 at 0.0823 0.1544 0.4142
O ×4 at 0.6687 0.9183 0.5755
Volume 282.4 Å³ per formula unit, formation energy -5749 kJ/mol

---

Rb2Te5
Space group C2/m (No. 12), 14 atoms in the conventional cell
Cell: a = 11.551 Å, b = 9.018 Å, c = 5.690 Å, β = 116.61 °
Rb ×4 at 0.8184 0.5000 0.6468
Te ×2 at 0.0000 0.0000 0.0000
Te ×8 at 0.0947 0.2414 0.7602
Volume 264.9 Å³ per formula unit, formation energy -413 kJ/mol

---

Li4Mn7O9F7
Space group P1 (No. 1), 27 atoms in the conventional cell
Cell: a = 5.729 Å, b = 5.908 Å, c = 10.285 Å, α = 76.67 °, β = 74.57 °, γ = 61.47 °
Li ×1 at 1.0000 0.9908 0.0069
Li ×1 at 0.6102 0.6508 0.1275
Li ×1 at 0.1275 0.1437 0.6111
Li ×1 at 0.5126 0.4669 0.5052
Mn ×1 at 0.2726 0.3630 0.0786
Mn ×1 at 0.0669 0.0436 0.3059
Mn ×1 at 0.5832 0.0428 0.3061
Mn ×1 at 0.0606 0.5818 0.8049
Mn ×1 at 0.5657 0.0659 0.8040
Mn ×1 at 0.8178 0.8124 0.5657
Mn ×1 at 0.5540 0.5827 0.8045
O ×1 at 0.4344 0.4144 0.7143
O ×1 at 0.7300 0.1121 0.4346
O ×1 at 0.4087 0.9825 0.1936
O ×1 at 0.2095 0.6702 0.9188
O ×1 at 0.9219 0.9488 0.2008
O ×1 at 0.9371 0.9296 0.6690
O ×1 at 0.4784 0.9453 0.6759
O ×1 at 0.9088 0.4916 0.6877
O ×1 at 0.6878 0.7236 0.9043
F ×1 at 0.1690 0.6753 0.4552
F ×1 at 0.4515 0.4331 0.1976
F ×1 at 0.2185 0.1459 0.4229
F ×1 at 0.6771 0.1843 0.9302
F ×1 at 0.6824 0.6858 0.4600
F ×1 at 0.1752 0.2030 0.9368
F ×1 at 0.9140 0.4360 0.2014
Volume 292.6 Å³ per formula unit, formation energy -6293 kJ/mol